## Relaxed crystal structures (calculated, ±3 kJ/mol per atom)

KLaYSbO6
Space group F-43m (No. 216), 40 atoms in the conventional cell
Cell: a = 8.241 Å
K ×4 at 0.0000 0.0000 0.0000
La ×4 at 0.5000 0.5000 0.5000
Y ×4 at 0.2500 0.7500 0.7500
Sb ×4 at 0.7500 0.7500 0.7500
O ×24 at 0.9868 0.7500 0.7500
Volume 139.9 Å³ per formula unit, formation energy -2714 kJ/mol
Same arrangement of atoms: CaEuYVO6, BaCaCeGeO6, BaEuCrBiO6, CaNdEuSbO6

KLaSn4O12
Space group Amm2 (No. 38), 36 atoms in the conventional cell
Cell: a = 8.203 Å, b = 8.245 Å, c = 7.762 Å
K ×2 at 0.0000 0.0000 0.9878
La ×2 at 0.5000 0.0000 0.4984
Sn ×8 at 0.2375 0.2334 0.2500
O ×8 at 0.2875 0.7714 0.5021
O ×4 at 0.2928 0.0000 0.2489
O ×4 at 0.2549 0.0000 0.7545
O ×4 at 0.5000 0.7743 0.7494
O ×4 at 0.0000 0.2447 0.2448
Volume 262.5 Å³ per formula unit, formation energy -2783 kJ/mol

KLaSn2O6
Space group Fm-3m (No. 225), 40 atoms in the conventional cell
Cell: a = 8.046 Å
K ×4 at 0.5000 0.5000 0.0000
La ×4 at 0.0000 0.0000 0.5000
Sn ×8 at 0.7500 0.7500 0.7500
O ×24 at 0.7500 0.7500 0.0000
Volume 130.2 Å³ per formula unit, formation energy -2302 kJ/mol
Same arrangement of atoms: BaSrMo2O6, NaLaHf2O6, KLaNb2O6, KNdZr2O6

KLaTiSnO6
Space group F-43m (No. 216), 40 atoms in the conventional cell
Cell: a = 7.907 Å
K ×4 at 0.7500 0.7500 0.7500
La ×4 at 0.7500 0.7500 0.2500
Ti ×4 at 0.0000 0.5000 0.0000
Sn ×4 at 0.5000 0.0000 0.5000
O ×24 at 0.2554 0.0000 0.0000
Volume 123.6 Å³ per formula unit, formation energy -2744 kJ/mol
Same arrangement of atoms: EuMnBiNbO6, SrNiPrGdO6, BaSrNiBiO6, BaCaSmBiO6

* * *

## Relaxed crystal structure (±0.03 eV per atom)

### KSrLaWO6
Space group F-43m (No. 216), 40 atoms in the conventional cell
Cell: a = 8.510 Å
K ×4 at 0.5000 0.5000 0.5000; neighbours 12 O at 3.02 Å
Sr ×4 at 0.5000 0.5000 0.0000; neighbours 12 O at 3.02 Å
La ×4 at 0.2500 0.7500 0.7500; neighbours 6 O at 2.34 Å
W ×4 at 0.2500 0.2500 0.7500; neighbours 6 O at 1.91 Å
O ×24 at 0.5251 0.7500 0.7500; neighbours 1 W at 1.91 Å, 1 La at 2.34 Å, 2 K at 3.02 Å, 2 Sr at 3.02 Å
Volume 154.1 Å³ per formula unit, formation energy -28.22 eV per formula unit
Same arrangement of atoms: SrZrTiSnO6, NaSrPrFeO6, BaSrCeHfO6, NaSrPrSbO6